Relaxed crystal structures (computed, machine-learned potential, ±0.7 kcal/mol per atom)

KGe2P3O12
Space group R-3 (No. 148), 108 atoms in the conventional cell
Cell: a = 7.962 Å, c = 22.457 Å
K ×3 at 0.6667 0.3333 0.3333; neighbours 12 O at 2.57–3.16 Å
K ×3 at 0.3333 0.6667 0.1667; neighbours 12 O at 2.73–3.27 Å
Ge ×6 at 0.6667 0.3333 0.1862; neighbours 6 O at 1.84–1.87 Å
Ge ×6 at 0.3333 0.6667 0.3191; neighbours 6 O at 1.86 Å
P ×18 at 0.6656 0.6167 0.0826; neighbours 4 O at 1.52 Å
O ×18 at 0.1204 0.5320 0.0646; neighbours 1 P at 1.53 Å, 1 Ge at 1.87 Å, 1 K at 2.73 Å
O ×18 at 0.8593 0.5035 0.2387; neighbours 1 P at 1.52 Å, 1 Ge at 1.87 Å, 1 K at 2.57 Å
O ×18 at 0.7930 0.9658 0.1926; neighbours 1 P at 1.52 Å, 1 Ge at 1.84 Å, 1 K at 3.27 Å
O ×18 at 0.4457 0.1998 0.0327; neighbours 1 P at 1.53 Å, 1 Ge at 1.86 Å, 1 K at 3.16 Å
Volume 205.5 Å³ per formula unit, formation energy -984 kcal/mol
Same arrangement of atoms: RbSn2P3O12, KSn2P3O12

---

RbKGeO3
Space group Pnma (No. 62), 48 atoms in the conventional cell
Cell: a = 13.070 Å, b = 5.551 Å, c = 11.509 Å
K ×4 at 0.1754 0.2500 0.8623; neighbours 7 O at 2.75–3.04 Å
K ×4 at 0.0033 0.2500 0.0958; neighbours 7 O at 2.54–3.33 Å
Rb ×4 at 0.4395 0.2500 0.0852; neighbours 9 O at 2.86–3.60 Å
Rb ×4 at 0.2455 0.2500 0.5491; neighbours 9 O at 2.81–3.65 Å
Ge ×4 at 0.2081 0.2500 0.2494; neighbours 4 O at 1.71–1.81 Å
Ge ×4 at 0.4421 0.2500 0.7681; neighbours 4 O at 1.72–1.80 Å
O ×4 at 0.2096 0.2500 0.1002; neighbours 1 Ge at 1.72 Å, 2 K at 2.70–2.77 Å, 3 Rb at 2.90–3.01 Å
O ×4 at 0.3242 0.2500 0.3184; neighbours 1 Ge at 1.71 Å, 3 K at 2.54–2.82 Å, 2 Rb at 2.85–3.08 Å
O ×4 at 0.4659 0.2500 0.6215; neighbours 1 Ge at 1.72 Å, 4 K at 2.55–2.82 Å, 1 Rb at 3.00 Å
O ×8 at 0.1377 0.0005 0.3104; neighbours 2 Ge at 1.80 Å, 2 K at 2.87–3.33 Å, 4 Rb at 3.17–3.65 Å
O ×4 at 0.0469 0.2500 0.6421; neighbours 1 Ge at 1.72 Å, 4 Rb at 2.81–2.97 Å, 1 K at 3.04 Å
Volume 104.4 Å³ per formula unit, formation energy -283 kcal/mol